Crystal structures (calculated, machine-learned potential, ±0.9 kcal/mol per atom)

TlMgO3
Space group Pm (No. 6), 5 atoms in the conventional cell
Cell: a = 4.089 Å, b = 3.560 Å, c = 4.898 Å, β = 101.77 °
Mg ×1 at 0.0279 0.5000 0.4566; neighbours 5 O at 1.96–2.06 Å
Tl ×1 at 0.6174 0.0000 0.8224; neighbours 6 O at 2.16–2.43 Å
O ×1 at 0.0836 0.0000 0.6610; neighbours 2 Mg at 2.03 Å, 2 Tl at 2.16–2.21 Å
O ×1 at 0.7415 0.5000 0.0826; neighbours 1 Mg at 1.96 Å, 2 Tl at 2.19 Å
O ×1 at 0.5296 0.5000 0.4774; neighbours 2 Mg at 2.03–2.06 Å, 2 Tl at 2.43 Å
Volume 69.8 Å³ per formula unit, formation energy -149 kcal/mol

Tl3MgVO4
Space group Cm (No. 8), 18 atoms in the conventional cell
Cell: a = 9.098 Å, b = 7.803 Å, c = 5.818 Å, β = 124.47 °
Mg ×2 at 0.1882 0.0000 0.6304; neighbours 2 O at 2.01 Å
Tl ×4 at 0.4147 0.7874 0.3834; neighbours 4 O at 2.81–3.06 Å
Tl ×2 at 0.9503 0.0000 0.9043; neighbours 4 O at 2.47–2.73 Å
V ×2 at 0.5431 0.0000 0.0150; neighbours 4 O at 1.69–1.76 Å
O ×4 at 0.3867 0.8320 0.8663; neighbours 1 V at 1.76 Å, 1 Mg at 2.01 Å, 3 Tl at 2.64–2.98 Å
O ×2 at 0.6580 0.0000 0.3674; neighbours 1 V at 1.69 Å, 3 Tl at 2.73–2.81 Å
O ×2 at 0.6774 0.0000 0.9012; neighbours 1 V at 1.69 Å, 3 Tl at 2.47–3.06 Å
Volume 170.3 Å³ per formula unit, formation energy -287 kcal/mol

Tl4MgW2O8
Space group P1 (No. 1), 15 atoms in the conventional cell
Cell: a = 6.017 Å, b = 6.018 Å, c = 10.760 Å, α = 73.99 °, β = 73.77 °, γ = 60.06 °
Mg ×1 at 0.9741 0.4257 0.6918; neighbours 3 O at 1.89 Å
Tl ×1 at 0.2022 0.3178 0.0243; neighbours 2 O at 2.66–3.01 Å
Tl ×1 at 0.5219 0.6495 0.0240; neighbours 2 O at 2.65–3.02 Å
Tl ×1 at 0.0657 0.5173 0.4186; neighbours 3 O at 2.34 Å
Tl ×1 at 0.8713 0.9689 0.0238; neighbours 2 O at 2.66–3.02 Å
W ×1 at 0.4279 0.8778 0.3345; neighbours 4 O at 1.74–1.80 Å
W ×1 at 0.6454 0.0967 0.6780; neighbours 4 O at 1.73–1.79 Å
O ×1 at 0.3056 0.2684 0.7402; neighbours 1 W at 1.79 Å, 1 Mg at 1.89 Å, 1 Tl at 3.01 Å
O ×1 at 0.7511 0.7577 0.7403; neighbours 1 W at 1.79 Å, 1 Mg at 1.89 Å, 1 Tl at 3.02 Å
O ×1 at 0.8162 0.2034 0.7404; neighbours 1 W at 1.79 Å, 1 Mg at 1.89 Å, 1 Tl at 3.02 Å
O ×1 at 0.3211 0.7032 0.2735; neighbours 1 W at 1.80 Å, 2 Tl at 2.34–2.65 Å
O ×1 at 0.2542 0.2191 0.2735; neighbours 1 W at 1.80 Å, 2 Tl at 2.34–2.66 Å
O ×1 at 0.7701 0.7704 0.2734; neighbours 1 W at 1.80 Å, 2 Tl at 2.34–2.66 Å
O ×1 at 0.7029 0.1518 0.5084; neighbours 1 W at 1.73 Å
O ×1 at 0.3704 0.8223 0.5051; neighbours 1 W at 1.74 Å
Volume 319.8 Å³ per formula unit, formation energy -559 kcal/mol

Mg2Tm2O5
Space group Amm2 (No. 38), 18 atoms in the conventional cell
Cell: a = 3.442 Å, b = 4.240 Å, c = 16.657 Å
Tm ×2 at 0.0000 0.5000 0.4797; neighbours 6 O at 2.14–2.40 Å
Tm ×2 at 0.0000 0.0000 0.1933; neighbours 6 O at 2.10–2.55 Å
Mg ×2 at 0.5000 0.5000 0.0905; neighbours 4 O at 1.96–2.13 Å
Mg ×2 at 0.5000 0.0000 0.3816; neighbours 5 O at 1.93–2.15 Å
O ×2 at 0.5000 0.0000 0.0803; neighbours 2 Mg at 2.13 Å, 4 Tm at 2.40–2.55 Å
O ×2 at 0.5000 0.5000 0.4033; neighbours 2 Tm at 2.14 Å, 2 Mg at 2.15 Å
O ×2 at 0.0000 0.5000 0.1469; neighbours 2 Mg at 1.96 Å, 2 Tm at 2.26 Å
O ×2 at 0.0000 0.0000 0.4591; neighbours 2 Tm at 2.15 Å, 2 Mg at 2.15 Å
O ×2 at 0.5000 0.0000 0.2658; neighbours 1 Mg at 1.93 Å, 2 Tm at 2.10 Å
Volume 121.5 Å³ per formula unit, formation energy -697 kcal/mol

MgTm2V2O8
Space group C2 (No. 5), 26 atoms in the conventional cell
Cell: a = 6.356 Å, b = 10.044 Å, c = 6.098 Å, β = 121.30 °
Tm ×2 at 0.5000 0.3678 0.0000; neighbours 8 O at 2.28–2.55 Å
Tm ×2 at 0.5000 0.6530 0.5000; neighbours 8 O at 2.21–2.53 Å
Mg ×2 at 0.5000 0.3584 0.5000; neighbours 4 O at 1.92–1.94 Å
V ×2 at 0.5000 0.0927 0.5000; neighbours 4 O at 1.73–1.89 Å
V ×2 at 0.5000 0.8822 0.0000; neighbours 4 O at 1.77–1.79 Å
O ×4 at 0.7815 0.9682 0.2130; neighbours 1 V at 1.79 Å, 1 Mg at 1.92 Å, 2 Tm at 2.43–2.55 Å
O ×4 at 0.5869 0.2216 0.3350; neighbours 1 V at 1.89 Å, 1 Mg at 1.94 Å, 2 Tm at 2.34–2.37 Å
O ×4 at 0.7874 0.0209 0.6835; neighbours 1 V at 1.73 Å, 2 Tm at 2.28–2.53 Å
O ×4 at 0.5960 0.7948 0.8147; neighbours 1 V at 1.77 Å, 2 Tm at 2.21–2.32 Å
Volume 166.3 Å³ per formula unit, formation energy -914 kcal/mol

MgZr3U7O20
Space group Cm (No. 8), 62 atoms in the conventional cell
Cell: a = 33.126 Å, b = 3.722 Å, c = 6.510 Å, β = 93.01 °
Mg ×2 at 0.4505 0.5000 0.6520; neighbours 6 O at 2.01–2.30 Å
Zr ×2 at 0.3832 0.0000 0.7812; neighbours 7 O at 2.08–2.43 Å
Zr ×2 at 0.2001 0.0000 0.4003; neighbours 8 O at 2.21–2.27 Å
Zr ×2 at 0.0175 0.5000 0.5189; neighbours 7 O at 2.09–2.41 Å
U ×2 at 0.3960 0.5000 0.2741; neighbours 8 O at 2.33–2.78 Å
U ×2 at 0.2942 0.5000 0.5884; neighbours 8 O at 2.30–2.39 Å
U ×2 at 0.2010 0.5000 0.9017; neighbours 8 O at 2.32–2.38 Å
U ×2 at 0.2959 0.0000 0.0980; neighbours 8 O at 2.31–2.49 Å
U ×2 at 0.1062 0.0000 0.7096; neighbours 8 O at 2.30–2.39 Å
U ×2 at 0.1064 0.5000 0.2077; neighbours 8 O at 2.30–2.53 Å
U ×2 at 0.0058 0.0000 0.0268; neighbours 8 O at 2.32–2.80 Å
O ×2 at 0.4230 0.5000 0.9193; neighbours 1 Mg at 2.01 Å, 2 Zr at 2.43 Å, 2 U at 2.52–2.80 Å
O ×2 at 0.4835 0.0000 0.7810; neighbours 1 Zr at 2.09 Å, 2 Mg at 2.30 Å, 2 U at 2.54 Å
O ×2 at 0.2714 0.5000 0.9191; neighbours 4 U at 2.32 Å
O ×2 at 0.3202 0.0000 0.7656; neighbours 1 Zr at 2.08 Å, 3 U at 2.33–2.35 Å
O ×2 at 0.4178 0.0000 0.5204; neighbours 1 Zr at 2.10 Å, 2 Mg at 2.30 Å, 2 U at 2.54 Å
O ×2 at 0.4782 0.5000 0.3845; neighbours 1 Mg at 2.01 Å, 2 Zr at 2.41 Å, 2 U at 2.55–2.78 Å
O ×2 at 0.3663 0.5000 0.6331; neighbours 2 Zr at 2.16 Å, 2 U at 2.39–2.58 Å
O ×2 at 0.1784 0.0000 0.7157; neighbours 1 Zr at 2.21 Å, 3 U at 2.32–2.39 Å
O ×2 at 0.3221 0.5000 0.2681; neighbours 4 U at 2.31–2.45 Å
O ×2 at 0.1303 0.5000 0.8827; neighbours 4 U at 2.30–2.34 Å
O ×2 at 0.2689 0.0000 0.4203; neighbours 1 Zr at 2.27 Å, 3 U at 2.30–2.32 Å
O ×2 at 0.2229 0.5000 0.5597; neighbours 2 Zr at 2.24 Å, 2 U at 2.36–2.38 Å
O ×2 at 0.3710 0.0000 0.0947; neighbours 1 Zr at 2.10 Å, 3 U at 2.33–2.49 Å
O ×2 at 0.1775 0.5000 0.2377; neighbours 2 Zr at 2.25 Å, 2 U at 2.35 Å
O ×2 at 0.0808 0.5000 0.5333; neighbours 1 Zr at 2.09 Å, 3 U at 2.32 Å
O ×2 at 0.1323 0.0000 0.3819; neighbours 1 Zr at 2.24 Å, 3 U at 2.32–2.34 Å
O ×2 at 0.2234 0.0000 0.0888; neighbours 1 Zr at 2.21 Å, 3 U at 2.32–2.40 Å
O ×2 at 0.0351 0.0000 0.6684; neighbours 2 Zr at 2.17 Å, 2 U at 2.36–2.57 Å
O ×2 at 0.0794 0.0000 0.0367; neighbours 4 U at 2.32–2.44 Å
O ×2 at 0.0299 0.5000 0.2068; neighbours 1 Zr at 2.09 Å, 3 U at 2.32–2.53 Å
Volume 400.7 Å³ per formula unit, formation energy -2533 kcal/mol

MgV4O8
Space group P1 (No. 1), 13 atoms in the conventional cell
Cell: a = 5.842 Å, b = 5.842 Å, c = 5.846 Å, α = 90.12 °, β = 119.81 °, γ = 119.23 °
Mg ×1 at 0.7499 0.8788 0.6272; neighbours 4 O at 1.96 Å
V ×1 at 0.9959 0.5026 0.4958; neighbours 6 O at 1.94–2.06 Å, 2 V at 2.81–2.87 Å
V ×1 at 0.5094 0.4881 0.9900; neighbours 6 O at 1.77–2.06 Å, 3 V at 2.80–2.87 Å
V ×1 at 0.0130 0.4951 0.0246; neighbours 6 O at 1.76–2.05 Å, 2 V at 2.81–2.83 Å
V ×1 at 0.4845 0.9981 0.9976; neighbours 6 O at 1.92–2.06 Å, 1 V at 2.80 Å
O ×1 at 0.0302 0.2877 0.7642; neighbours 1 Mg at 1.97 Å, 3 V at 2.01 Å
O ×1 at 0.4758 0.7258 0.2165; neighbours 3 V at 1.95–2.06 Å, 1 Mg at 1.97 Å
O ×1 at 0.9740 0.7120 0.2367; neighbours 3 V at 1.94 Å
O ×1 at 0.9669 0.2603 0.2126; neighbours 3 V at 1.76–2.06 Å
O ×1 at 0.5244 0.2808 0.7847; neighbours 3 V at 1.77–2.06 Å
O ×1 at 0.5334 0.2686 0.2378; neighbours 3 V at 1.92–1.94 Å
O ×1 at 0.4741 0.7409 0.7609; neighbours 1 Mg at 1.96 Å, 3 V at 2.00 Å
O ×1 at 0.0187 0.7362 0.7764; neighbours 1 Mg at 1.96 Å, 3 V at 1.96–2.04 Å
Volume 143.0 Å³ per formula unit, formation energy -766 kcal/mol

MgV4O8
Space group C2 (No. 5), 26 atoms in the conventional cell
Cell: a = 9.757 Å, b = 5.950 Å, c = 5.774 Å, β = 122.35 °
Mg ×2 at 0.0000 0.0080 0.0000; neighbours 6 O at 2.12–2.14 Å
V ×4 at 0.2414 0.2099 0.5485; neighbours 6 O at 1.67–2.52 Å, 1 V at 2.77 Å
V ×2 at 0.5000 0.0009 0.0000; neighbours 6 O at 1.95–2.07 Å, 2 V at 2.77 Å
V ×2 at 0.5000 0.0183 0.5000; neighbours 6 O at 2.02–2.06 Å
O ×4 at 0.2513 0.5068 0.2458; neighbours 3 V at 1.67–2.52 Å
O ×4 at 0.5237 0.2380 0.2574; neighbours 3 V at 1.95–2.02 Å, 1 Mg at 2.12 Å
O ×4 at 0.2557 0.0052 0.2957; neighbours 3 V at 1.96–2.02 Å, 1 Mg at 2.14 Å
O ×4 at 0.9806 0.2765 0.7373; neighbours 3 V at 1.94–2.06 Å, 1 Mg at 2.14 Å
Volume 141.6 Å³ per formula unit, formation energy -762 kcal/mol